Crystal structures of Y (computed, machine-learned potential, ±7 meV/atom)

A) Fm-3m, 32.4 Å³ per formula unit, energy above the lowest 46 meV/atom; a = 5.060 Å
   Y (0.000, 0.000, 0.000): 12 Y at 3.58 Å
B) P6_3/mmc, 32.6 Å³ per formula unit, energy above the lowest 0 meV/atom; a = 3.644 Å, c = 5.676 Å
   Y (0.333, 0.667, 0.250): 12 Y at 3.53–3.64 Å
C) R-3m, 32.5 Å³ per formula unit, energy above the lowest 12 meV/atom; a = 3.619 Å, c = 25.791 Å
   Y (0.333, 0.667, 0.667): 12 Y at 3.56–3.62 Å
   Y (0.333, 0.667, 0.888): 12 Y at 3.52–3.62 Å
D) P6_3/mmc, 32.4 Å³ per formula unit, energy above the lowest 20 meV/atom; a = 3.603 Å, c = 11.536 Å
   Y (0.000, 0.000, 0.000): 12 Y at 3.56–3.60 Å
   Y (0.333, 0.667, 0.250): 12 Y at 3.56–3.60 Å

* * *

Crystal structures of Y11Ta5O28 (±30 kJ/mol)

1) P1, 562.5 Å³ per formula unit, relative energy 74.0 kJ/mol
   Y: 6 to 8 O at 2.17–2.74 Å
   Ta: 6 to 7 O at 1.89–2.20 Å
   O: 0 to 3 Ta at 1.89–2.20 Å, 1 to 4 Y at 2.17–2.74 Å
2) P1, 562.1 Å³ per formula unit, relative energy 5.3 kJ/mol
   Y: 7 to 8 O at 2.13–3.01 Å
   Ta: 6 O at 1.91–2.13 Å
   O: 0 to 2 Ta at 1.91–2.13 Å, 2 to 4 Y at 2.13–3.01 Å
3) P-1, 561.8 Å³ per formula unit, relative energy 5.5 kJ/mol
   Y: 7 to 8 O at 2.13–2.91 Å
   Ta: 6 O at 1.94–2.12 Å
   O: 0 to 2 Ta at 1.94–2.12 Å, 2 to 4 Y at 2.13–2.91 Å
4) Pm, 561.9 Å³ per formula unit, relative energy 0.0 kJ/mol
   Y: 7 to 8 O at 2.15–3.12 Å
   Ta: 6 to 7 O at 1.94–2.19 Å
   O: 0 to 3 Ta at 1.94–2.19 Å, 1 to 4 Y at 2.15–3.12 Å
5) C2/m, 561.6 Å³ per formula unit, relative energy 5.7 kJ/mol
   Y: 7 to 8 O at 2.12–2.72 Å
   Ta: 6 O at 1.94–2.10 Å
   O: 0 to 2 Ta at 1.94–2.10 Å, 2 to 4 Y at 2.12–2.72 Å

* * *

Crystal structures of Y2AgHg (±3 kJ/mol)

a) Fm-3m, 95.9 Å³ per formula unit, relative energy 0.0 kJ/mol
   Y: 4 Ag at 3.15 Å, 4 Hg at 3.15 Å, 6 Y at 3.63 Å
   Ag: 8 Y at 3.15 Å
   Hg: 8 Y at 3.15 Å

b) Amm2, 96.0 Å³ per formula unit, relative energy 0.6 kJ/mol
   Y: 4 Hg at 3.14 Å, 4 Ag at 3.14 Å, 6 Y at 3.63 Å
   Ag: 8 Y at 3.14 Å
   Hg: 8 Y at 3.14 Å

* * *

Crystal structures of Y2AlN3 (±0.9 kcal/mol)

A) Cmc2_1, 88.1 Å³ per formula unit, relative energy 3.9 kcal/mol
   Y: 5 N at 2.21–2.65 Å
   Al: 4 N at 1.86–1.96 Å
   N: 1 Al at 1.96 Å, 4 Y at 2.30–2.65 Å
   N: 2 Al at 1.86–1.88 Å, 2 Y at 2.21 Å

B) Cmce, 79.0 Å³ per formula unit, relative energy 0.0 kcal/mol
   Y: 7 N at 2.29–2.77 Å
   Y: 7 N at 2.36–2.80 Å
   Al: 4 N at 1.83–1.90 Å
   N: 1 Al at 1.90 Å, 5 Y at 2.29–2.80 Å
   N: 1 Al at 1.88 Å, 5 Y at 2.36–2.77 Å
   N: 2 Al at 1.83 Å, 4 Y at 2.39–2.76 Å

* * *

Crystal structures of Y2Bi2O7 (±7 meV/atom)

a) Cm, 153.7 Å³ per formula unit, energy above the lowest 0 meV/atom; a = 13.023 Å, b = 7.753 Å, c = 7.373 Å, β = 124.3 °
   Y: 8 O at 2.14–2.82 Å
   Bi: 6 O at 2.07–2.45 Å
   O: 0 to 2 Bi at 2.07–2.45 Å, 2 to 4 Y at 2.14–2.82 Å

b) Cm, 155.2 Å³ per formula unit, energy above the lowest 3 meV/atom; a = 7.342 Å, b = 8.070 Å, c = 5.273 Å, β = 96.7 °
   Y: 7 O at 2.20–2.47 Å
   Bi: 7 O at 2.03–2.87 Å
   O: 2 Bi at 2.03–2.87 Å, 2 Y at 2.20–2.47 Å

* * *

Crystal structures of Y2CN2O2 (±5 kJ/mol)

a) P6_3/mmc, 96.2 Å³ per formula unit, relative energy 0.5 kJ/mol
   Y: 4 O at 2.21–2.29 Å, 3 N at 2.55 Å
   C: 2 N at 1.23 Å
   N: 1 C at 1.23 Å, 3 Y at 2.55 Å
   O: 4 Y at 2.21–2.29 Å

b) P-3m1, 96.3 Å³ per formula unit, relative energy 0.0 kJ/mol
   Y: 4 O at 2.22–2.29 Å, 3 N at 2.55 Å
   C: 2 N at 1.23 Å
   N: 1 C at 1.23 Å, 3 Y at 2.55 Å
   O: 4 Y at 2.22–2.29 Å